## Crystal structure (computed, from a machine-learned potential, ±0.05 eV/atom)

VNi2Ga
Space group Fm-3m (No. 225), 16 atoms in the conventional cell
Cell: a = 5.774 Å
V ×4 at 0.5000 0.5000 0.5000; neighbours 8 Ni at 2.50 Å, 6 Ga at 2.89 Å
Ga ×4 at 0.0000 0.0000 0.0000; neighbours 8 Ni at 2.50 Å, 6 V at 2.89 Å
Ni ×8 at 0.2500 0.2500 0.7500; neighbours 4 V at 2.50 Å, 4 Ga at 2.50 Å, 6 Ni at 2.89 Å
Volume 48.1 Å³ per formula unit, formation energy -0.338 eV/atom